# Crystal structures (computed, ±6 kJ/mol per atom)

AlAuO2
Space group P6_3/mmc (No. 194), 8 atoms in the conventional cell
Cell: a = 2.884 Å, c = 12.107 Å
Al ×2 at 0.0000 0.0000 0.0000; neighbours 6 O at 1.91 Å
Au ×2 at 0.6667 0.3333 0.7500; neighbours 2 O at 2.08 Å
O ×4 at 0.3333 0.6667 0.4220; neighbours 3 Al at 1.91 Å, 1 Au at 2.08 Å
Volume 43.6 Å³ per formula unit, formation energy -831 kJ/mol
Same arrangement of atoms: GaPtO2, NiAuO2, CrAuO2, CoAuO2

---

Rb8AlAu3O4
Space group P2_12_12_1 (No. 19), 64 atoms in the conventional cell
Cell: a = 10.369 Å, b = 12.843 Å, c = 13.053 Å
Rb ×4 at 0.3994 0.9567 0.4904; neighbours 2 O at 2.71–2.73 Å, 1 Al at 3.21 Å, 4 Rb at 3.32–4.02 Å, 3 Au at 3.34–3.70 Å
Rb ×4 at 0.3507 0.3104 0.9417; neighbours 4 O at 2.74–3.22 Å, 2 Al at 3.30–3.43 Å, 6 Rb at 3.32–3.98 Å, 2 Au at 3.68–3.89 Å
Rb ×4 at 0.0228 0.4529 0.0171; neighbours 2 O at 2.70–2.74 Å, 1 Al at 3.27 Å, 3 Au at 3.52–3.71 Å, 5 Rb at 3.86–4.03 Å
Rb ×4 at 0.1589 0.4705 0.7349; neighbours 3 O at 2.68–2.84 Å, 3 Au at 3.40–3.90 Å, 1 Al at 3.41 Å, 6 Rb at 3.57–3.95 Å
Rb ×4 at 0.8894 0.2315 0.3475; neighbours 1 O at 2.62 Å, 6 Au at 3.49–3.94 Å, 4 Rb at 3.69–3.92 Å
Rb ×4 at 0.2312 0.2529 0.1840; neighbours 3 O at 2.79–2.84 Å, 1 Al at 3.43 Å, 6 Rb at 3.48–4.00 Å, 3 Au at 3.70–3.89 Å
Rb ×4 at 0.4867 0.2491 0.3626; neighbours 3 O at 2.83–2.97 Å, 1 Al at 3.03 Å, 4 Au at 3.43–3.73 Å, 4 Rb at 3.53–3.92 Å
Rb ×4 at 0.3188 0.9602 0.2318; neighbours 3 O at 2.80–2.88 Å, 7 Rb at 3.48–4.03 Å, 1 Al at 3.49 Å, 3 Au at 3.61–4.09 Å
Al ×4 at 0.5565 0.2458 0.1370; neighbours 4 O at 1.79 Å, 8 Rb at 3.03–3.49 Å
Au ×4 at 0.1905 0.3883 0.4487; neighbours 2 Au at 2.90–2.92 Å, 10 Rb at 3.68–3.94 Å
Au ×4 at 0.8050 0.6628 0.0479; neighbours 1 Au at 2.90 Å, 9 Rb at 3.43–4.09 Å
Au ×4 at 0.5279 0.0284 0.7141; neighbours 1 Au at 2.92 Å, 8 Rb at 3.34–3.86 Å
O ×4 at 0.3067 0.7441 0.2789; neighbours 1 Al at 1.79 Å, 5 Rb at 2.62–2.85 Å
O ×4 at 0.3950 0.7455 0.4948; neighbours 1 Al at 1.79 Å, 5 Rb at 2.70–2.89 Å
O ×4 at 0.9680 0.1381 0.8352; neighbours 1 Al at 1.79 Å, 6 Rb at 2.68–3.22 Å
O ×4 at 0.5436 0.6353 0.3335; neighbours 1 Al at 1.80 Å, 5 Rb at 2.74–2.96 Å
Volume 434.6 Å³ per formula unit, formation energy -1915 kJ/mol

---

PaAu2Al
Space group Fm-3m (No. 225), 16 atoms in the conventional cell
Cell: a = 6.835 Å
Pa ×4 at 0.5000 0.5000 0.0000; neighbours 8 Au at 2.96 Å, 6 Al at 3.42 Å, 12 Pa at 4.83 Å
Al ×4 at 0.0000 0.5000 0.0000; neighbours 8 Au at 2.96 Å, 6 Pa at 3.42 Å
Au ×8 at 0.2500 0.2500 0.2500; neighbours 4 Al at 2.96 Å, 4 Pa at 2.96 Å
Volume 79.8 Å³ per formula unit, formation energy -158 kJ/mol
Same arrangement of atoms: PrCu2In, MgLaAu2, Be2ScPt, ThAu2Zn

---

PmAu2Al
Space group Fm-3m (No. 225), 16 atoms in the conventional cell
Cell: a = 6.841 Å
Pm ×4 at 0.0000 0.0000 0.0000; neighbours 8 Au at 2.96 Å, 6 Al at 3.42 Å, 12 Pm at 4.84 Å
Al ×4 at 0.5000 0.5000 0.5000; neighbours 8 Au at 2.96 Å, 6 Pm at 3.42 Å
Au ×8 at 0.2500 0.2500 0.7500; neighbours 4 Al at 2.96 Å, 4 Pm at 2.96 Å
Volume 80.0 Å³ per formula unit, formation energy -243 kJ/mol
Same arrangement of atoms: PrAu2Sn, NdAu2In, SmAu2Hg


# Crystal structure (±1.2 kcal/mol per atom)

ScAu2Al
Space group Fm-3m (No. 225), 16 atoms in the conventional cell
Cell: a = 6.501 Å
Sc ×4; neighbours 8 Au at 2.81 Å, 6 Al at 3.25 Å
Al ×4; neighbours 8 Au at 2.81 Å, 6 Sc at 3.25 Å
Au ×8; neighbours 4 Sc at 2.81 Å, 4 Al at 2.81 Å, 6 Au at 3.25 Å
Volume 68.7 Å³ per formula unit, formation energy -63 kcal/mol
Same arrangement of atoms: ZrCu2Cd, FeRu2Al, YbPd2Sb, Li2ZnCd